Crystal structures of EuP3 (calculated, ±7 meV/atom)

A) C2/m, 82.7 Å³ per formula unit, relative energy 0 meV/atom; a = 9.062 Å, b = 7.176 Å, c = 5.528 Å, β = 113.1 °
   Eu (0.337, 0.500, 0.152): 10 P at 2.97–3.40 Å, 4 Eu at 3.82–4.02 Å
   P (0.861, 0.240, 0.683): 2 P at 2.20–2.23 Å, 4 Eu at 2.97–3.33 Å
   P (0.993, 0.500, 0.698): 3 P at 2.20–2.24 Å, 2 Eu at 3.15–3.40 Å

B) C2/m, 83.7 Å³ per formula unit, relative energy 4 meV/atom; a = 11.216 Å, b = 7.304 Å, c = 8.387 Å, β = 103.0 °
   Eu (0.709, 0.000, 0.272): 11 P at 3.00–3.45 Å, 4 Eu at 3.81–4.39 Å
   Eu (0.043, 0.000, 0.242): 9 P at 2.97–3.41 Å, 6 Eu at 3.81–4.64 Å
   P (0.324, 0.000, 0.338): 3 P at 2.18–2.22 Å, 2 Eu at 3.07–3.37 Å
   P (0.421, 0.000, 0.136): 3 P at 2.21 Å, 2 Eu at 3.17–3.40 Å
   P (0.400, 0.761, 0.480): 2 P at 2.18 Å, 4 Eu at 2.97–3.41 Å
   P (0.351, 0.742, 0.013): 2 P at 2.21–2.23 Å, 4 Eu at 3.00–3.45 Å